# Crystal structure (calculated, from a machine-learned potential, ±0.15 kcal/mol per atom)

### H2
Space group P4/mmm (No. 123), 1 atoms in the conventional cell
Cell: a = 2.535 Å, c = 0.977 Å
H ×1 at 0.0000 0.0000 0.5000
Volume 12.6 Å³ per formula unit, formation energy 24 kcal/mol